# Relaxed crystal structures (calculated, from a machine-learned potential, ±0.05 eV per atom)

### ErFe2Al10
Space group Cmcm (No. 63), 52 atoms in the conventional cell
Cell: a = 8.885 Å, b = 10.083 Å, c = 8.936 Å
Er ×4 at 0.0000 0.6267 0.7500
Al ×8 at 0.0000 0.8741 0.5477
Al ×8 at 0.7269 0.0000 0.5000
Al ×8 at 0.0000 0.6560 0.0970
Al ×8 at 0.2245 0.8604 0.7500
Al ×8 at 0.8483 0.1290 0.7500
Fe ×8 at 0.7500 0.2500 0.5000
Volume 200.1 Å³ per formula unit, formation energy -4.40 eV per formula unit

### Na4MgNi2O6
Space group P1 (No. 1), 13 atoms in the conventional cell
Cell: a = 5.706 Å, b = 5.729 Å, c = 5.818 Å, α = 111.37 °, β = 90.27 °, γ = 115.91 °
Na ×1 at 0.3912 0.1519 0.5282
Na ×1 at 0.6642 0.8383 0.7351
Na ×1 at 0.7197 0.8938 0.2831
Na ×1 at 0.2117 0.1488 0.0596
Mg ×1 at 0.9580 0.5242 0.4478
Ni ×1 at 0.7128 0.3976 0.0205
Ni ×1 at 0.1875 0.5893 0.9025
O ×1 at 0.6096 0.4835 0.3358
O ×1 at 0.8406 0.3049 0.6979
O ×1 at 0.2560 0.8180 0.7226
O ×1 at 0.0735 0.7614 0.1870
O ×1 at 0.8638 0.2112 0.1170
O ×1 at 0.4643 0.5052 0.9032
Volume 156.2 Å³ per formula unit, formation energy -19.48 eV per formula unit

### MgNiBi
Space group F-43m (No. 216), 12 atoms in the conventional cell
Cell: a = 6.174 Å
Mg ×4 at 0.2500 0.7500 0.2500
Ni ×4 at 0.5000 0.5000 0.5000
Bi ×4 at 0.2500 0.2500 0.2500
Volume 58.8 Å³ per formula unit, formation energy -0.71 eV per formula unit
Same arrangement of atoms: ReRuOs, VRhSb, NbCoSn, ZrPtPb

### YSnPS2O12
Space group Cc (No. 9), 204 atoms in the conventional cell
Cell: a = 15.317 Å, b = 8.803 Å, c = 22.399 Å, β = 90.11 °
Y ×4 at 0.0042 0.9968 0.3656
Y ×4 at 0.1699 0.4868 0.6981
Y ×4 at 0.3296 0.9968 0.0322
Sn ×4 at 0.4984 0.5015 0.6485
Sn ×4 at 0.1620 0.4998 0.9801
Sn ×4 at 0.3278 0.9866 0.3147
P ×4 at 0.3734 0.6690 0.2483
P ×4 at 0.1460 0.2179 0.5826
P ×4 at 0.2014 0.1708 0.9147
S ×4 at 0.4821 0.2193 0.2522
S ×4 at 0.1491 0.1165 0.2505
S ×4 at 0.0345 0.6694 0.5812
S ×4 at 0.3164 0.6166 0.5846
S ×4 at 0.3152 0.7270 0.9152
S ×4 at 0.4815 0.1189 0.9215
O ×4 at 0.0246 0.8082 0.2983
O ×4 at 0.4215 0.5971 0.2994
O ×4 at 0.1110 0.0991 0.3091
O ×4 at 0.4561 0.6831 0.7008
O ×4 at 0.1040 0.9795 0.7053
O ×4 at 0.4260 0.3516 0.6896
O ×4 at 0.1767 0.3058 0.6362
O ×4 at 0.0766 0.5773 0.6258
O ×4 at 0.2650 0.6086 0.6386
O ×4 at 0.1284 0.6755 0.0287
O ×4 at 0.2686 0.4465 0.0328
O ×4 at 0.0781 0.3520 0.0220
O ×4 at 0.3443 0.7997 0.9696
O ×4 at 0.2599 0.1014 0.9612
O ×4 at 0.4461 0.0808 0.9791
O ×4 at 0.2876 0.1602 0.3696
O ×4 at 0.4317 0.9533 0.3723
O ×4 at 0.2436 0.8482 0.3519
O ×4 at 0.3845 0.3684 0.3920
O ×4 at 0.4851 0.7175 0.4137
O ×4 at 0.1106 0.8960 0.4151
O ×4 at 0.0559 0.1460 0.5952
O ×4 at 0.0471 0.8335 0.5939
O ×4 at 0.3954 0.5210 0.5892
O ×4 at 0.0397 0.4020 0.7328
O ×4 at 0.1474 0.7255 0.7325
O ×4 at 0.2820 0.3942 0.7424
O ×4 at 0.2361 0.6375 0.9259
O ×4 at 0.1977 0.3445 0.9230
O ×4 at 0.0703 0.5533 0.9162
O ×4 at 0.2119 0.9025 0.0665
O ×4 at 0.3411 0.2266 0.0738
O ×4 at 0.4423 0.8659 0.0765
O ×4 at 0.3992 0.1570 0.2747
O ×4 at 0.3720 0.8443 0.2552
O ×4 at 0.2401 0.0604 0.2510
Volume 251.7 Å³ per formula unit, formation energy -37.81 eV per formula unit

### CsRh2As2
Space group I4/mmm (No. 139), 10 atoms in the conventional cell
Cell: a = 3.984 Å, c = 14.499 Å
Cs ×2 at 0.0000 0.0000 0.0000
As ×4 at 0.5000 0.5000 0.8448
Rh ×4 at 0.5000 0.0000 0.7500
Volume 115.1 Å³ per formula unit, formation energy -3.22 eV per formula unit
Same arrangement of atoms: CsRh2P2

### SrCuH6O5
Space group P2/c (No. 13), 26 atoms in the conventional cell
Cell: a = 5.357 Å, b = 6.234 Å, c = 7.849 Å, β = 108.03 °
Sr ×2 at 0.0000 0.4500 0.2500
Cu ×2 at 0.0000 0.0000 0.0000
H ×4 at 0.6258 0.0499 0.1039
H ×4 at 0.4329 0.7044 0.1456
H ×4 at 0.3403 0.7306 0.5301
O ×4 at 0.2816 0.8461 0.9442
O ×2 at 0.5000 0.3899 0.7500
O ×4 at 0.1521 0.2789 0.0014
Volume 124.6 Å³ per formula unit, formation energy -18.76 eV per formula unit

# Relaxed crystal structures (±1.2 kcal/mol per atom)

### Ga2H9P2NO11
Space group P2_1/c (No. 14), 100 atoms in the conventional cell
Cell: a = 9.526 Å, b = 9.667 Å, c = 12.097 Å, β = 127.05 °
Ga ×4; neighbours 6 O at 1.91–2.15 Å
Ga ×4; neighbours 6 O at 1.89–2.14 Å
P ×4; neighbours 4 O at 1.50–1.55 Å
P ×4; neighbours 4 O at 1.52–1.54 Å
H ×4; neighbours 1 O at 0.97 Å
H ×4; neighbours 1 O at 0.99 Å
H ×4; neighbours 1 N at 1.03 Å
H ×4; neighbours 1 N at 1.02 Å
H ×4; neighbours 1 N at 1.02 Å
H ×4; neighbours 1 N at 1.03 Å
H ×4; neighbours 1 O at 0.97 Å
H ×4; neighbours 1 O at 0.98 Å
H ×4; neighbours 1 O at 0.97 Å
N ×4; neighbours 4 H at 1.02 Å
O ×4; neighbours 1 H at 0.97 Å, 3 Ga at 2.06–2.15 Å
O ×4; neighbours 1 P at 1.55 Å, 1 Ga at 1.96 Å
O ×4; neighbours 2 H at 0.97 Å
O ×4; neighbours 2 H at 0.98 Å, 1 Ga at 1.95 Å
O ×4; neighbours 1 P at 1.53 Å, 1 Ga at 1.91 Å
O ×4; neighbours 1 P at 1.52 Å, 1 Ga at 1.91 Å
O ×4; neighbours 1 P at 1.50 Å, 1 Ga at 1.95 Å
O ×4; neighbours 1 P at 1.54 Å, 1 Ga at 1.92 Å
O ×4; neighbours 1 P at 1.55 Å, 1 Ga at 1.95 Å
O ×4; neighbours 1 P at 1.54 Å, 1 Ga at 1.90 Å
O ×4; neighbours 1 P at 1.53 Å, 1 Ga at 1.89 Å
Volume 222.3 Å³ per formula unit, formation energy -964 kcal/mol

---

### NaZnPO4
Space group P2_1/c (No. 14), 28 atoms in the conventional cell
Cell: a = 5.193 Å, b = 9.949 Å, c = 8.967 Å, β = 125.06 °
Na ×4; neighbours 6 O at 2.28–3.00 Å
Zn ×4; neighbours 4 O at 1.93–1.98 Å
P ×4; neighbours 4 O at 1.53–1.55 Å
O ×4; neighbours 1 P at 1.53 Å, 1 Zn at 1.93 Å, 1 Na at 2.30 Å
O ×4; neighbours 1 P at 1.55 Å, 1 Zn at 1.98 Å, 3 Na at 2.33–3.00 Å
O ×4; neighbours 1 P at 1.53 Å, 1 Zn at 1.94 Å, 1 Na at 2.28 Å
O ×4; neighbours 1 P at 1.53 Å, 1 Zn at 1.93 Å, 1 Na at 2.31 Å
Volume 94.8 Å³ per formula unit, formation energy -392 kcal/mol

---

### NiCeSnH2
Space group P6_3/mmc (No. 194), 10 atoms in the conventional cell
Cell: a = 4.338 Å, c = 8.459 Å
Ce ×2; neighbours 6 H at 2.56 Å
Ni ×2; neighbours 2 H at 1.60 Å
Sn ×2; neighbours 2 H at 2.63 Å
H ×4; neighbours 1 Ni at 1.60 Å, 3 Ce at 2.56 Å, 1 Sn at 2.63 Å
Volume 68.9 Å³ per formula unit, formation energy -72 kcal/mol

---

### H5ClO6
Space group P2_12_12_1 (No. 19), 48 atoms in the conventional cell
Cell: a = 5.753 Å, b = 7.299 Å, c = 10.564 Å
H ×4; neighbours 1 O at 0.99 Å
H ×4; neighbours 1 O at 0.98 Å
H ×4; neighbours 1 O at 1.08 Å
H ×4; neighbours 1 O at 0.97 Å
H ×4; neighbours 1 O at 0.97 Å
Cl ×4; neighbours 4 O at 1.43–1.46 Å
O ×4; neighbours 1 Cl at 1.46 Å
O ×4; neighbours 1 Cl at 1.43 Å
O ×4; neighbours 1 Cl at 1.43 Å
O ×4; neighbours 1 Cl at 1.44 Å
O ×4; neighbours 3 H at 0.98–1.08 Å
O ×4; neighbours 2 H at 0.97 Å
Volume 110.9 Å³ per formula unit, formation energy -188 kcal/mol